Relaxed crystal structures (calculated, from a machine-learned potential, ±0.05 eV/atom)

KLaDyBiO6
Space group P2/c (No. 13), 40 atoms in the conventional cell
Cell: a = 8.465 Å, b = 8.302 Å, c = 11.959 Å, β = 134.87 °
K ×2; neighbours 12 O at 2.76–3.53 Å
K ×2; neighbours 12 O at 2.73–3.48 Å
La ×2; neighbours 8 O at 2.42–2.98 Å
La ×2; neighbours 8 O at 2.46–2.89 Å
Dy ×2; neighbours 6 O at 2.21–2.24 Å
Dy ×2; neighbours 6 O at 2.23–2.24 Å
Bi ×2; neighbours 6 O at 2.09–2.11 Å
Bi ×2; neighbours 6 O at 2.07–2.12 Å
O ×4; neighbours 1 Bi at 2.12 Å, 1 Dy at 2.24 Å, 2 La at 2.54–2.70 Å, 2 K at 2.99–3.53 Å
O ×4; neighbours 1 Bi at 2.09 Å, 1 Dy at 2.24 Å, 1 La at 2.58 Å, 2 K at 2.73–3.26 Å
O ×4; neighbours 1 Bi at 2.09 Å, 1 Dy at 2.24 Å, 1 La at 2.42 Å, 2 K at 3.03–3.07 Å
O ×4; neighbours 1 Bi at 2.07 Å, 1 Dy at 2.23 Å, 1 La at 2.45 Å, 2 K at 3.05 Å
O ×4; neighbours 1 Bi at 2.07 Å, 1 Dy at 2.21 Å, 2 K at 2.77–3.07 Å, 2 La at 2.89–2.98 Å
O ×4; neighbours 1 Bi at 2.11 Å, 1 Dy at 2.24 Å, 1 La at 2.46 Å, 2 K at 2.76–3.48 Å
Volume 148.9 Å³ per formula unit, formation energy -2.580 eV/atom

DyNi2Bi2
Space group P2_1/m (No. 11), 10 atoms in the conventional cell
Cell: a = 4.800 Å, b = 4.281 Å, c = 10.164 Å, β = 95.92 °
Dy ×2; neighbours 6 Ni at 2.79–3.86 Å, 8 Bi at 3.32–3.57 Å, 2 Dy at 4.28 Å
Ni ×2; neighbours 4 Bi at 2.65–2.76 Å, 2 Ni at 2.67 Å, 4 Dy at 2.79–3.86 Å
Ni ×2; neighbours 5 Bi at 2.56–2.69 Å, 2 Dy at 3.01 Å
Bi ×2; neighbours 4 Ni at 2.62–2.69 Å, 4 Bi at 3.24–3.26 Å, 3 Dy at 3.46–3.50 Å
Bi ×2; neighbours 5 Ni at 2.56–2.76 Å, 5 Dy at 3.32–3.57 Å
Volume 103.9 Å³ per formula unit, formation energy -0.368 eV/atom

DyNiBi
Space group F-43m (No. 216), 12 atoms in the conventional cell
Cell: a = 6.391 Å
Dy ×4; neighbours 4 Ni at 2.77 Å, 6 Bi at 3.20 Å, 12 Dy at 4.52 Å
Ni ×4; neighbours 4 Dy at 2.77 Å, 4 Bi at 2.77 Å
Bi ×4; neighbours 4 Ni at 2.77 Å, 6 Dy at 3.20 Å
Volume 65.3 Å³ per formula unit, formation energy -0.800 eV/atom
Same arrangement of atoms: ZrIrAs, YbPtBi, DyNiSb, LaCoTe